Mixtures of solids and their lowest-energy products at 0 K (computed)

CrBr3 + Lu = Cr + LuBr3
Formation energies (kcal/mol): CrBr3 -93; Lu 0; Cr 0; LuBr3 -184.
ΔE = 1×(0) + 1×(-184) − 1×(-93) − 1×(0) = -91 ± 2 kcal/mol

2 OsTe2 + 3 Pt = 2 Os + Pt3Te4
Formation energies (kcal/mol): OsTe2 -12; Pt 0; Os 0; Pt3Te4 -57.
ΔE = 2×(0) + 1×(-57) − 2×(-12) − 3×(0) = -33 ± 8 kcal/mol

---

Relaxed crystal structure (±0.03 eV per atom)

CsInBr3
Space group Fm-3m (No. 225), 40 atoms in the conventional cell
Cell: a = 11.379 Å
Cs ×8 at 0.2500 0.7500 0.2500
In ×4 at 0.5000 0.0000 0.0000
In ×4 at 0.5000 0.0000 0.5000
Br ×24 at 0.2337 0.0000 0.0000
Volume 184.2 Å³ per formula unit, formation energy -7.01 eV per formula unit

---

Solid-state reactions, energies at 0 K

4 CsBr + HfSe2 -> 2 Cs2Se + HfBr4
Formation energies (eV): CsBr -4.1464; HfSe2 -4.6071; Cs2Se -3.8755; HfBr4 -7.3448.
ΔE = 2×(-3.8755) + 1×(-7.3448) − 4×(-4.1464) − 1×(-4.6071) ≈ 6.10 ± 0.3 eV

Rb2O + BaBr2 -> 2 RbBr + BaO
Formation energies (eV): Rb2O -3.36; BaBr2 -7.75; RbBr -4.03; BaO -5.73.
ΔE = 2×(-4.03) + 1×(-5.73) − 1×(-3.36) − 1×(-7.75) = -2.68 ± 0.1 eV

Al2Te3 + Nd2S3 -> Al2S3 + Nd2Te3
Formation energies (eV): Al2Te3 -2.827; Nd2S3 -12.107; Al2S3 -6.615; Nd2Te3 -8.615.
ΔE = 1×(-6.615) + 1×(-8.615) − 1×(-2.827) − 1×(-12.107) ≈ -0.30 ± 0.3 eV

6 CsCl + Ga2S3 -> 3 Cs2S + 2 GaCl3
Formation energies (eV): CsCl -4.601; Ga2S3 -4.337; Cs2S -3.743; GaCl3 -5.411.
ΔE = 3×(-3.743) + 2×(-5.411) − 6×(-4.601) − 1×(-4.337) ≈ 9.89 ± 0.4 eV

LiBr + KI -> LiI + KBr
Formation energies (eV): LiBr -3.57; KI -3.41; LiI -2.82; KBr -4.01.
ΔE = 1×(-2.82) + 1×(-4.01) − 1×(-3.57) − 1×(-3.41) = 0.15 ± 0.03 eV

2 CsF + BaTe -> Cs2Te + BaF2
Formation energies (eV): CsF -5.755; BaTe -4.203; Cs2Te -3.675; BaF2 -12.581.
ΔE = 1×(-3.675) + 1×(-12.581) − 2×(-5.755) − 1×(-4.203) ≈ -0.54 ± 0.18 eV

3 KCl + Ag3N -> K3N + 3 AgCl
Formation energies (eV): KCl -4.528; Ag3N 3.303; K3N 1.928; AgCl -1.321.
ΔE = 1×(1.928) + 3×(-1.321) − 3×(-4.528) − 1×(3.303) ≈ 8.25 ± 0.3 eV

MgCl2 + BaSe -> MgSe + BaCl2
Formation energies (eV): MgCl2 -6.67; BaSe -4.79; MgSe -3.04; BaCl2 -8.97.
ΔE = 1×(-3.04) + 1×(-8.97) − 1×(-6.67) − 1×(-4.79) = -0.55 ± 0.15 eV

3 Na2O + 2 LaBr3 -> 6 NaBr + La2O3
Formation energies (eV): Na2O -4.29; LaBr3 -9.17; NaBr -3.68; La2O3 -18.57.
ΔE = 6×(-3.68) + 1×(-18.57) − 3×(-4.29) − 2×(-9.17) = -9.44 ± 0.3 eV

4 GdCl3 + 3 ZrS2 -> 2 Gd2S3 + 3 ZrCl4
Formation energies (eV): GdCl3 -10.527; ZrS2 -5.228; Gd2S3 -11.974; ZrCl4 -10.244.
ΔE = 2×(-11.974) + 3×(-10.244) − 4×(-10.527) − 3×(-5.228) ≈ 3.11 ± 0.6 eV

---

CsAgBr2 polymorphs (±0.6 kcal/mol)

a) P4/nmm, 137.0 Å³ per formula unit, energy above the lowest 0.5 kcal/mol; a = 5.211 Å, c = 10.088 Å; origin choice 2
   Cs (0.750, 0.750, 0.711): 9 Br at 3.54–3.91 Å
   Ag (0.750, 0.750, 0.103): 5 Br at 2.60–2.80 Å
   Br (0.250, 0.750, 0.000): 4 Ag at 2.80 Å, 4 Cs at 3.91 Å
   Br (0.750, 0.750, 0.360): 1 Ag at 2.60 Å, 5 Cs at 3.54–3.75 Å
b) Cmcm, 130.3 Å³ per formula unit, energy above the lowest 0.0 kcal/mol; a = 4.476 Å, b = 19.864 Å, c = 5.863 Å
   Cs (0.000, 0.918, 0.250): 8 Br at 3.56–3.73 Å
   Ag (0.500, 0.799, 0.750): 5 Br at 2.63–2.96 Å
   Br (0.000, 0.568, 0.250): 1 Ag at 2.63 Å, 6 Cs at 3.70–3.73 Å
   Br (0.000, 0.722, 0.750): 4 Ag at 2.72–2.96 Å, 2 Cs at 3.56 Å

---

Solid-state reactions, energies at 0 K

3 CsBr + LaCl3 → 3 CsCl + LaBr3   59 ± 7 kJ/mol
3 Rb2S + Ga2O3 → 3 Rb2O + Ga2S3   761 ± 30 kJ/mol
Sr3N2 + Y2Te3 → 3 SrTe + 2 YN   -816 ± 30 kJ/mol
AlI3 + GaCl3 → AlCl3 + GaI3   -111 ± 6 kJ/mol

---

Cs–Br compounds (±0.03 eV per atom of the compound)

compound  Br per Cs  formation energy per Cs (eV)  formation energy per Br (eV)
CsBr      1.00       -4.15                         -4.15
CsBr3     3.00       -4.34                         -1.45

CsBr + Br2 → CsBr3: -0.19 ± 0.08 eV, or -0.09 per Br

---

Isostructural CsJNb6Br18, J = La, Pr, Sm, Tb, Ho, Tm and Lu, P-31c (No. 163) (±0.7 kcal/mol per atom)

| compound | a (Å) | c (Å) | formation energy from the elements (kcal/mol) |
| --- | --- | --- | --- |
| CsLaNb6Br18 | 9.714 | 18.178 | -794 |
| CsPrNb6Br18 | 9.687 | 18.149 | -788 |
| CsSmNb6Br18 | 9.664 | 18.116 | -787 |
| CsTbNb6Br18 | 9.644 | 18.075 | -786 |
| CsHoNb6Br18 | 9.637 | 18.054 | -788 |
| CsTmNb6Br18 | 9.624 | 18.032 | -786 |
| CsLuNb6Br18 | 9.614 | 18.005 | -783 |

---

Isostructural Cs2AgJBr6, J = Al, Ga and In, Fm-3m (No. 225) (±3 kJ/mol per atom)

| compound | a (Å) | volume per formula unit (Å³) | J–Br distance (Å) | formation energy (kJ/mol) |
| --- | --- | --- | --- | --- |
| Cs2AgAlBr6 | 10.649 | 301.9 | 2.50 | -1434 |
| Cs2AgGaBr6 | 10.682 | 304.7 | 2.53 | -1283 |
| Cs2AgInBr6 | 10.900 | 323.7 | 2.65 | -1324 |